Crystal structures (computed, ±0.05 eV/atom)

### YPdGe2
Space group Immm (No. 71), 32 atoms in the conventional cell
Cell: a = 4.267 Å, b = 8.669 Å, c = 16.270 Å
Y ×4 at 0.0000 0.5000 0.2012
Y ×4 at 0.5000 0.2411 0.5000
Ge ×4 at 0.5000 0.5000 0.0741
Ge ×8 at 0.0000 0.8500 0.1986
Ge ×4 at 0.0000 0.5000 0.4251
Pd ×8 at 0.0000 0.7496 0.3520
Volume 75.2 Å³ per formula unit, formation energy -0.839 eV/atom

### Nd2SiO5
Space group P2_1/c (No. 14), 32 atoms in the conventional cell
Cell: a = 9.178 Å, b = 7.231 Å, c = 6.837 Å, β = 108.09 °
Nd ×4 at 0.9809 0.3762 0.7644
Nd ×4 at 0.6112 0.3493 0.9086
Si ×4 at 0.7016 0.9169 0.9572
O ×4 at 0.7053 0.4300 0.6365
O ×4 at 0.8829 0.6359 0.5064
O ×4 at 0.1148 0.6236 0.9519
O ×4 at 0.5923 0.7418 0.9423
O ×4 at 0.3644 0.9607 0.2512
Volume 107.8 Å³ per formula unit, formation energy -3.678 eV/atom

### K2Pb2O3
Space group I2_13 (No. 199), 28 atoms in the conventional cell
Cell: a = 8.340 Å
K ×8 at 0.9768 0.4768 0.0232
Pb ×8 at 0.2419 0.2581 0.7419
O ×12 at 0.5000 0.2500 0.7117
Volume 145.0 Å³ per formula unit, formation energy -1.377 eV/atom
Same arrangement of atoms: Rb2Pb2O3, K2Sn2O3, Cs2Pb2O3, Na2Sn2O3

### ThU2S5
Space group Pna2_1 (No. 33), 32 atoms in the conventional cell
Cell: a = 11.886 Å, b = 7.412 Å, c = 8.002 Å
Th ×4 at 0.3210 0.5185 0.4999
U ×4 at 0.4940 0.0759 0.2504
U ×4 at 0.8210 0.9792 1.0000
S ×4 at 0.6017 0.8358 0.0432
S ×4 at 0.1026 0.6638 0.4572
S ×4 at 0.7170 0.2023 0.2493
S ×4 at 0.3153 0.8251 0.2501
S ×4 at 0.4994 0.4627 0.2500
Volume 176.2 Å³ per formula unit, formation energy -2.025 eV/atom